Crystal structures (calculated, from a machine-learned potential, ±3 kJ/mol per atom)

### SrCuNb2ClO7
Space group Pmm2 (No. 25), 12 atoms in the conventional cell
Cell: a = 3.883 Å, b = 11.737 Å, c = 3.866 Å
Sr ×1 at 0.5000 0.5000 0.5027; neighbours 12 O at 2.65–2.74 Å
Nb ×2 at 0.0000 0.6935 0.0035; neighbours 6 O at 1.77–2.27 Å
Cu ×1 at 0.0000 0.0000 0.9179; neighbours 2 O at 1.85 Å, 2 Cl at 2.36 Å
Cl ×1 at 0.5000 0.0000 0.5702; neighbours 2 Cu at 2.36 Å
O ×2 at 0.5000 0.3435 0.0020; neighbours 2 Nb at 1.99 Å, 2 Sr at 2.66 Å
O ×2 at 0.0000 0.8444 0.9959; neighbours 1 Nb at 1.77 Å, 1 Cu at 1.85 Å
O ×2 at 0.0000 0.3463 0.5023; neighbours 2 Nb at 1.98 Å, 2 Sr at 2.65 Å
O ×1 at 0.0000 0.5000 0.0017; neighbours 2 Nb at 2.27 Å, 4 Sr at 2.74 Å
Volume 176.2 Å³ per formula unit, formation energy -2698 kJ/mol

### RbCuNb3Cl9
Space group P-1 (No. 2), 28 atoms in the conventional cell
Cell: a = 9.177 Å, b = 9.224 Å, c = 9.229 Å, α = 119.69 °, β = 95.61 °, γ = 105.64 °
Rb ×2 at 0.3317 0.4739 0.2624; neighbours 12 Cl at 3.30–3.56 Å
Nb ×2 at 0.1363 0.8941 0.3420; neighbours 5 Cl at 2.45–2.58 Å
Nb ×2 at 0.8593 0.7461 0.4250; neighbours 5 Cl at 2.44–2.62 Å
Nb ×2 at 0.8572 0.9784 0.2982; neighbours 5 Cl at 2.44–2.63 Å
Cu ×2 at 0.6280 0.1879 0.0550; neighbours 4 Cl at 2.28–2.55 Å
Cl ×2 at 0.6735 0.4269 0.3345; neighbours 1 Cu at 2.31 Å, 1 Nb at 2.62 Å, 2 Rb at 3.33–3.37 Å
Cl ×2 at 0.6719 0.9416 0.0364; neighbours 2 Cu at 2.34–2.55 Å, 1 Nb at 2.63 Å, 1 Rb at 3.43 Å
Cl ×2 at 0.3339 0.3271 0.8285; neighbours 2 Nb at 2.46 Å, 2 Rb at 3.53 Å
Cl ×2 at 0.3082 0.7566 0.1495; neighbours 1 Cu at 2.28 Å, 1 Nb at 2.58 Å, 1 Rb at 3.30 Å
Cl ×2 at 0.6724 0.0981 0.4472; neighbours 2 Nb at 2.44 Å, 1 Rb at 3.52 Å
Cl ×2 at 0.9942 0.5765 0.2271; neighbours 2 Nb at 2.44 Å, 1 Rb at 3.51 Å
Cl ×2 at 0.6729 0.8244 0.5985; neighbours 2 Nb at 2.46 Å, 2 Rb at 3.55 Å
Cl ×2 at 0.0021 0.7261 0.6493; neighbours 2 Nb at 2.45 Å, 1 Rb at 3.52 Å
Cl ×2 at 0.0067 0.1486 0.9237; neighbours 2 Nb at 2.46 Å, 1 Rb at 3.43 Å
Volume 314.1 Å³ per formula unit, formation energy -2066 kJ/mol

### TlCuNb3Cl9
Space group P-1 (No. 2), 28 atoms in the conventional cell
Cell: a = 8.665 Å, b = 8.689 Å, c = 9.117 Å, α = 87.76 °, β = 83.67 °, γ = 86.44 °
Nb ×2 at 0.1717 0.8336 0.9323; neighbours 5 Cl at 2.43–2.59 Å, 2 Nb at 2.87 Å
Nb ×2 at 0.8677 0.9352 0.8395; neighbours 5 Cl at 2.43–2.60 Å, 2 Nb at 2.87 Å
Nb ×2 at 0.1008 0.1518 0.8571; neighbours 4 Cl at 2.43–2.44 Å, 4 Nb at 2.87 Å
Tl ×2 at 0.2957 0.3934 0.6412; neighbours 7 Cl at 2.80–3.58 Å
Cu ×2 at 0.6060 0.6331 0.6882; neighbours 3 Cl at 2.20–2.33 Å
Cl ×2 at 0.3210 0.9924 0.7449; neighbours 2 Nb at 2.44–2.46 Å, 1 Tl at 3.57 Å
Cl ×2 at 0.3596 0.6031 0.4047; neighbours 1 Cu at 2.24 Å, 2 Tl at 2.80–2.97 Å
Cl ×2 at 0.2755 0.2633 0.0118; neighbours 2 Nb at 2.44–2.46 Å, 1 Tl at 3.51 Å
Cl ×2 at 0.9678 0.1143 0.6417; neighbours 2 Nb at 2.43–2.46 Å
Cl ×2 at 0.0468 0.7290 0.7312; neighbours 2 Nb at 2.46 Å, 1 Tl at 3.58 Å
Cl ×2 at 0.3818 0.6186 0.8543; neighbours 1 Cu at 2.33 Å, 1 Nb at 2.59 Å, 1 Tl at 2.99 Å
Cl ×2 at 0.7039 0.8589 0.6346; neighbours 1 Cu at 2.20 Å, 1 Nb at 2.60 Å, 1 Tl at 3.40 Å
Cl ×2 at 0.3552 0.8841 0.1057; neighbours 2 Nb at 2.43 Å
Cl ×2 at 0.0782 0.6232 0.1012; neighbours 2 Nb at 2.43–2.46 Å
Volume 340.3 Å³ per formula unit, formation energy -1715 kJ/mol